Crystal structures (calculated, ±1.2 kcal/mol per atom)

### Fe2H19AsSO18
Space group P-1 (No. 2), 82 atoms in the conventional cell
Cell: a = 7.574 Å, b = 10.261 Å, c = 10.748 Å, α = 115.54 °, β = 100.21 °, γ = 92.69 °
Fe ×2 at 0.6991 0.2016 0.7268; neighbours 6 O at 1.93–2.09 Å
Fe ×2 at 0.8640 0.1800 0.4221; neighbours 6 O at 1.95–2.06 Å
As ×2 at 0.2688 0.1170 0.5474; neighbours 4 O at 1.68 Å
H ×2 at 0.7070 0.0653 0.8841; neighbours 1 O at 0.98 Å
H ×2 at 0.5333 0.1425 0.9065; neighbours 1 O at 0.98 Å
H ×2 at 0.4283 0.5742 0.8372; neighbours 1 O at 0.98 Å
H ×2 at 0.3922 0.4097 0.7996; neighbours 1 O at 0.98 Å
H ×2 at 0.8583 0.4861 0.2120; neighbours 1 O at 0.98 Å
H ×2 at 0.0265 0.4011 0.1876; neighbours 1 O at 0.98 Å
H ×2 at 0.0285 0.2282 0.9040; neighbours 1 O at 0.98 Å
H ×2 at 0.0409 0.1299 0.7441; neighbours 1 O at 0.98 Å
H ×2 at 0.7894 0.4492 0.4776; neighbours 1 O at 0.99 Å
H ×2 at 0.9114 0.4058 0.3623; neighbours 1 O at 0.98 Å
H ×2 at 0.0134 0.1106 0.1910; neighbours 1 O at 0.98 Å
H ×2 at 0.8110 0.0310 0.1508; neighbours 1 O at 0.98 Å
H ×2 at 0.6951 0.4355 0.9759; neighbours 1 O at 0.98 Å
H ×2 at 0.7703 0.5055 0.8890; neighbours 1 O at 0.97 Å
H ×2 at 0.3803 0.3972 0.3823; neighbours 1 O at 0.97 Å
H ×2 at 0.2572 0.3354 0.4540; neighbours 1 O at 0.97 Å
H ×2 at 0.8837 0.3594 0.6625; neighbours 1 O at 0.99 Å
H ×2 at 0.4975 0.0984 0.3521; neighbours 1 O at 0.98 Å
H ×2 at 0.5465 0.2023 0.2840; neighbours 1 O at 0.98 Å
S ×2 at 0.2899 0.2074 0.0912; neighbours 4 O at 1.47–1.49 Å
O ×2 at 0.1289 0.2177 0.4998; neighbours 1 As at 1.68 Å, 1 Fe at 1.98 Å
O ×2 at 0.8024 0.2658 0.6079; neighbours 1 H at 0.99 Å, 2 Fe at 1.93–1.96 Å
O ×2 at 0.1577 0.0239 0.6123; neighbours 1 As at 1.68 Å, 1 Fe at 1.95 Å
O ×2 at 0.6536 0.1508 0.8858; neighbours 2 H at 0.98 Å, 1 Fe at 2.07 Å
O ×2 at 0.4450 0.2297 0.6749; neighbours 1 As at 1.68 Å, 1 Fe at 1.98 Å
O ×2 at 0.2103 0.1070 0.1373; neighbours 1 S at 1.47 Å
O ×2 at 0.3389 0.1234 0.9550; neighbours 1 S at 1.47 Å
O ×2 at 0.7443 0.4128 0.8914; neighbours 2 H at 0.97 Å, 1 Fe at 2.09 Å
O ×2 at 0.3441 0.0060 0.4047; neighbours 1 As at 1.69 Å, 1 Fe at 1.95 Å
O ×2 at 0.8970 0.1170 0.2198; neighbours 2 H at 0.98 Å, 1 Fe at 2.05 Å
O ×2 at 0.4512 0.3003 0.1996; neighbours 1 S at 1.48 Å
O ×2 at 0.9598 0.1784 0.8059; neighbours 2 H at 0.98 Å, 1 Fe at 2.07 Å
O ×2 at 0.5939 0.1373 0.3229; neighbours 2 H at 0.98 Å, 1 Fe at 2.06 Å
O ×2 at 0.1576 0.3037 0.0729; neighbours 1 S at 1.49 Å
O ×2 at 0.8629 0.3746 0.4256; neighbours 2 H at 0.98 Å, 1 Fe at 1.98 Å
O ×2 at 0.3593 0.5048 0.8568; neighbours 2 H at 0.98 Å
O ×2 at 0.9772 0.4771 0.2591; neighbours 2 H at 0.98 Å
O ×2 at 0.3265 0.4225 0.4635; neighbours 2 H at 0.97 Å
Volume 367.3 Å³ per formula unit, formation energy -1207 kcal/mol

### HfFeAs
Space group Pnma (No. 62), 12 atoms in the conventional cell
Cell: a = 6.380 Å, b = 3.852 Å, c = 7.236 Å
Hf ×4 at 0.9811 0.7500 0.3152; neighbours 6 As at 2.73–3.50 Å, 6 Fe at 2.85–3.00 Å, 6 Hf at 3.30–3.85 Å
Fe ×4 at 0.3510 0.7500 0.5619; neighbours 4 As at 2.38–2.45 Å, 2 Fe at 2.85 Å, 6 Hf at 2.85–3.00 Å
As ×4 at 0.2247 0.7500 0.8813; neighbours 4 Fe at 2.38–2.45 Å, 6 Hf at 2.73–3.50 Å
Volume 44.4 Å³ per formula unit, formation energy -57 kcal/mol